## Polymorphs of LiMn2O2F3 (calculated, from a machine-learned potential, ±1.2 kcal/mol)

a) C2, 84.5 Å³ per formula unit, energy above the lowest 0.0 kcal/mol
   Li: 3 F at 1.80–1.94 Å, 1 O at 2.15 Å
   Mn: 3 O at 1.89–1.93 Å, 3 F at 1.89–2.27 Å
   O: 3 Mn at 1.89–1.93 Å, 0 to 1 Li at 2.15 Å
   F: 0 to 2 Li at 1.80–1.94 Å, 2 Mn at 1.89–2.27 Å
b) Cm, 91.1 Å³ per formula unit, energy above the lowest 8.7 kcal/mol
   Li: 5 F at 1.87–2.14 Å
   Mn: 2 to 5 O at 1.82–2.32 Å, 1 to 4 F at 1.88–2.22 Å
   O: 3 to 4 Mn at 1.82–2.32 Å
   F: 0 to 3 Li at 1.87–2.14 Å, 1 to 3 Mn at 1.88–2.22 Å
c) Cmcm, 92.4 Å³ per formula unit, energy above the lowest 2.7 kcal/mol
   Li: 4 F at 1.87–2.03 Å
   Mn: 3 O at 1.89 Å, 3 F at 1.89–2.21 Å
   O: 3 Mn at 1.89 Å
   F: 1 to 2 Li at 1.87–2.03 Å, 2 Mn at 1.89–2.21 Å
d) C2/c, 84.3 Å³ per formula unit, energy above the lowest 0.8 kcal/mol
   Li: 4 F at 1.78–2.22 Å
   Mn: 3 F at 1.89–2.28 Å, 3 O at 1.89–1.92 Å
   O: 3 Mn at 1.89–1.92 Å
   F: 2 Mn at 1.89–2.28 Å, 1 to 2 Li at 1.78–2.22 Å

---

## Polymorphs of LiMn2O3 (±0.9 kcal/mol)

A) P1, 58.0 Å³ per formula unit, energy above the lowest 0.0 kcal/mol
   Li: 6 O at 2.00–2.31 Å
   Mn: 6 O at 1.94–2.30 Å
   O: 4 Mn at 1.94–2.30 Å, 2 Li at 2.00–2.31 Å

B) C2, 57.9 Å³ per formula unit, energy above the lowest 0.7 kcal/mol
   Li: 6 O at 2.00–2.30 Å
   Mn: 6 O at 1.94–2.33 Å
   O: 4 Mn at 1.94–2.33 Å, 2 Li at 2.00–2.30 Å

C) C2/c, 58.2 Å³ per formula unit, energy above the lowest 0.4 kcal/mol
   Li: 6 O at 2.00–2.30 Å
   Mn: 6 O at 1.93–2.29 Å
   O: 4 Mn at 1.93–2.29 Å, 2 Li at 2.00–2.30 Å

---

## Polymorphs of LiMn2O4 (±7 meV/atom)

A) Cc, 64.7 Å³ per formula unit, relative energy 51 meV/atom
   Li: 6 O at 1.86–2.41 Å
   Mn: 6 O at 1.82–2.46 Å, 0 to 1 Mn at 2.80–2.82 Å
   O: 3 Mn at 1.82–2.46 Å, 0 to 3 Li at 1.86–2.41 Å

B) P1, 69.1 Å³ per formula unit, relative energy 4 meV/atom
   Li: 4 O at 1.89–2.03 Å
   Mn: 6 O at 1.85–2.19 Å, 0 to 1 Mn at 2.79–2.82 Å
   O: 3 Mn at 1.85–2.19 Å, 1 Li at 1.89–2.03 Å

C) R3m, 68.8 Å³ per formula unit, relative energy 47 meV/atom
   Li: 4 to 6 O at 1.92–2.11 Å
   Mn: 4 to 6 O at 1.87–2.04 Å
   O: 2 to 4 Mn at 1.87–2.04 Å, 0 to 2 Li at 1.92–2.11 Å

D) C2/c, 69.5 Å³ per formula unit, relative energy 56 meV/atom
   Li: 6 O at 2.08–2.12 Å
   Mn: 6 O at 1.88–2.21 Å
   O: 3 Mn at 1.88–2.21 Å, 1 to 2 Li at 2.08–2.12 Å

E) P-1, 70.0 Å³ per formula unit, relative energy 56 meV/atom
   Li: 6 O at 2.09–2.15 Å
   Mn: 6 O at 1.88–2.19 Å
   O: 3 Mn at 1.88–2.19 Å, 1 to 2 Li at 2.09–2.15 Å

F) Imma, 69.2 Å³ per formula unit, relative energy 1 meV/atom
   Li: 4 O at 1.95 Å
   Mn: 6 O at 1.90–2.17 Å
   O: 3 Mn at 1.90–2.17 Å, 1 Li at 1.95 Å

G) P6_3mc, 67.9 Å³ per formula unit, relative energy 28 meV/atom
   Li: 4 O at 1.78–2.13 Å
   Mn: 6 O at 1.90–2.19 Å
   O: 1 Li at 1.78–2.13 Å, 3 Mn at 1.90–2.19 Å

H) Fdd2, 69.1 Å³ per formula unit, relative energy 0 meV/atom